Crystal structures of LiAg2F6 (calculated, ±1.4 kcal/mol)

A) P321, 112.7 Å³ per formula unit, relative energy 0.0 kcal/mol; a = 9.260 Å, c = 4.553 Å
   Li: 6 F at 1.86–2.26 Å
   Ag: 6 F at 1.92–2.45 Å
   F: 2 Ag at 1.92–2.45 Å, 1 Li at 1.86–2.26 Å

B) P1, 114.9 Å³ per formula unit, relative energy 6.9 kcal/mol; a = 4.702 Å, b = 4.791 Å, c = 10.286 Å, α = 83.1 °, β = 87.4 °, γ = 89.5 °
   Li: 5 F at 1.85–2.15 Å
   Ag: 6 F at 1.90–2.56 Å
   F: 0 to 1 Li at 1.85–2.15 Å, 2 Ag at 1.90–2.56 Å

C) P1, 117.6 Å³ per formula unit, relative energy 3.4 kcal/mol; a = 4.666 Å, b = 5.107 Å, c = 5.230 Å, α = 70.6 °, β = 89.6 °, γ = 89.6 °
   Li: 5 F at 1.83–2.17 Å
   Ag: 6 F at 1.89–2.62 Å
   F: 2 Ag at 1.89–2.62 Å, 0 to 1 Li at 1.83–2.17 Å

D) P2_1/c, 119.0 Å³ per formula unit, relative energy 2.2 kcal/mol; a = 6.216 Å, b = 4.841 Å, c = 16.009 Å, β = 98.9 °
   Li: 5 F at 1.84–2.22 Å
   Ag: 6 F at 1.89–2.61 Å
   F: 1 to 3 Ag at 1.89–2.61 Å, 0 to 2 Li at 1.84–2.22 Å

---

Reactions of solids, 0 K

6 AgF + Nd2Te3 ⟶ 3 Ag2Te + 2 NdF3
Formation energies (kcal/mol): AgF −48.8; Nd2Te3 −198.7; Ag2Te −7.9; NdF3 −406.1.
ΔE = 3×(−7.9) + 2×(−406.1) − 6×(−48.8) − 1×(−198.7) ≈ −344 ± 12 kcal/mol

3 Ag2O + Al2Se3 ⟶ 3 Ag2Se + Al2O3
Formation energies (kcal/mol): Ag2O −8.3; Al2Se3 −121.5; Ag2Se −9.9; Al2O3 −402.7.
ΔE = 3×(−9.9) + 1×(−402.7) − 3×(−8.3) − 1×(−121.5) ≈ −286 ± 10 kcal/mol

---

Relaxed crystal structures (±0.7 kcal/mol per atom)

### LiAgF3
Space group P-1 (No. 2), 10 atoms in the conventional cell
Cell: a = 5.139 Å, b = 5.395 Å, c = 5.570 Å, α = 65.33 °, β = 68.97 °, γ = 77.84 °
Li ×2 at 0.8370 0.5160 0.8548
Ag ×2 at 0.5155 0.8266 0.3241
F ×2 at 0.7183 0.2037 0.8893
F ×2 at 0.2750 0.1678 0.4166
F ×2 at 0.2224 0.4873 0.7833
Volume 65.3 Å³ per formula unit, formation energy -219 kcal/mol

---

### LiAg2F6
Space group P2_1/c (No. 14), 36 atoms in the conventional cell
Cell: a = 6.216 Å, b = 4.841 Å, c = 16.009 Å, β = 98.90 °
Li ×4 at 0.3845 0.9512 0.0650
Ag ×4 at 0.2587 0.4901 0.2440
Ag ×4 at 0.1594 0.0152 0.4252
F ×4 at 0.4073 0.7311 0.1799
F ×4 at 0.3829 0.6865 0.3424
F ×4 at 0.3952 0.2682 0.4836
F ×4 at 0.1452 0.7418 0.0231
F ×4 at 0.1205 0.2960 0.1451
F ×4 at 0.1052 0.2490 0.3100
Volume 119.0 Å³ per formula unit, formation energy -306 kcal/mol

---

### Li2AgF3
Space group C2/c (No. 15), 24 atoms in the conventional cell
Cell: a = 5.076 Å, b = 10.554 Å, c = 5.159 Å, β = 107.71 °
Li ×4 at 0.0000 0.7451 0.7500
Li ×4 at 0.5000 0.8506 0.7500
Ag ×4 at 0.0000 0.9402 0.2500
F ×8 at 0.7251 0.8792 0.5331
F ×4 at 0.2500 0.7500 0.5000
Volume 65.8 Å³ per formula unit, formation energy -334 kcal/mol

---

Reactions of solids, 0 K

2 AgF + MgCl2 → 2 AgCl + MgF2
Formation energies (kcal/mol): AgF -48.8; MgCl2 -153.8; AgCl -30.5; MgF2 -269.4.
ΔE = 2×(-30.5) + 1×(-269.4) − 2×(-48.8) − 1×(-153.8) ≈ -79 ± 1.2 kcal/mol

2 LiF + SrCl2 → 2 LiCl + SrF2
Formation energies (kcal/mol): LiF -148; SrCl2 -200; LiCl -98; SrF2 -294.
ΔE = 2×(-98) + 1×(-294) − 2×(-148) − 1×(-200) = 6 ± 1.2 kcal/mol

2 NaBr + SrF2 → 2 NaF + SrBr2
Formation energies (kcal/mol): NaBr -84.9; SrF2 -294.4; NaF -137.7; SrBr2 -169.7.
ΔE = 2×(-137.7) + 1×(-169.7) − 2×(-84.9) − 1×(-294.4) ≈ 19 ± 1.2 kcal/mol

Na2Te + Cs2O → Na2O + Cs2Te
Formation energies (kcal/mol): Na2Te -77; Cs2O -81; Na2O -99; Cs2Te -85.
ΔE = 1×(-99) + 1×(-85) − 1×(-77) − 1×(-81) = -26 ± 4 kcal/mol

---

Median bond lengths in relaxed crystals

| bond | neighbours | average length, median (Å) | average length, middle 80% (Å) | crystals | example |
| --- | --- | --- | --- | --- | --- |
| Ag–F | 3 | 2.38 | 2.33–2.44 | 4 | Li3AgF4 |
| Ag–F | 4 | 2.34 | 1.90–2.45 | 48 | Ag2NiCrF7 |
| Ag–F | 5 | 2.42 | 2.19–2.50 | 15 | AgCa3Hf3F20 |
| Ag–F | 6 | 2.37 | 2.14–2.46 | 140 | K2AgCeF6 |

---

Reactions of solids, 0 K

3 AgF + GaI3 = 3 AgI + GaF3
Formation energies (kJ/mol): AgF -204.1; GaI3 -224.8; AgI -62.3; GaF3 -1135.1.
ΔE = 3×(-62.3) + 1×(-1135.1) − 3×(-204.1) − 1×(-224.8) ≈ -485 ± 7 kJ/mol

3 CaCl2 + 2 LaN = Ca3N2 + 2 LaCl3
Formation energies (kJ/mol): CaCl2 -800.9; LaN -272.2; Ca3N2 -406.8; LaCl3 -1075.6.
ΔE = 1×(-406.8) + 2×(-1075.6) − 3×(-800.9) − 2×(-272.2) ≈ 389 ± 40 kJ/mol

4 AgF + HfSe2 = 2 Ag2Se + HfF4
Formation energies (kJ/mol): AgF -204.1; HfSe2 -444.5; Ag2Se -41.4; HfF4 -1941.1.
ΔE = 2×(-41.4) + 1×(-1941.1) − 4×(-204.1) − 1×(-444.5) ≈ -763 ± 30 kJ/mol

2 Nd2O3 + 3 ZrBr4 = 4 NdBr3 + 3 ZrO2
Formation energies (kJ/mol): Nd2O3 -1806.6; ZrBr4 -696.9; NdBr3 -841.7; ZrO2 -1099.8.
ΔE = 4×(-841.7) + 3×(-1099.8) − 2×(-1806.6) − 3×(-696.9) ≈ -962 ± 40 kJ/mol

---

3 AgF + ScI3 → 3 AgI + ScF3   -7.52 ± 0.07 eV
3 BaSe + 2 LaBr3 → 3 BaBr2 + La2Se3   -2.04 ± 0.4 eV
Li2Te + CaI2 → 2 LiI + CaTe   -0.26 ± 0.18 eV

---

Mixtures of solids and their lowest-energy products at 0 K

AgF + RbF: no products of lower energy found

TlI + TaI5: no products of lower energy found

6 CsF + Sc → 3 Cs + Cs3ScF6
Formation energies (kcal/mol): CsF -132.7; Sc 0.0; Cs 0.0; Cs3ScF6 -822.6.
ΔE = 3×(0.0) + 1×(-822.6) − 6×(-132.7) − 1×(0.0) ≈ -26 ± 6 kcal/mol

3 PdCl2 + 2 Y → 3 Pd + 2 YCl3
Formation energies (kcal/mol): PdCl2 -43; Y 0; Pd 0; YCl3 -243.
ΔE = 3×(0) + 2×(-243) − 3×(-43) − 2×(0) = -357 ± 5 kcal/mol

Si3N4 + AlN: no products of lower energy found

RuS2 + 8 Pd → Ru + 2 Pd4S
Formation energies (kcal/mol): RuS2 -48.4; Pd 0.0; Ru 0.0; Pd4S -24.7.
ΔE = 1×(0.0) + 2×(-24.7) − 1×(-48.4) − 8×(0.0) ≈ -1 ± 9 kcal/mol

2 HgBr2 + Th → 2 Hg + ThBr4
Formation energies (kcal/mol): HgBr2 -39; Th 0; Hg 0; ThBr4 -226.
ΔE = 2×(0) + 1×(-226) − 2×(-39) − 1×(0) = -148 ± 3 kcal/mol

USe3 + TiSe2: no products of lower energy found

Sb2O3 + 6 Rb → Rb3Sb + Rb3SbO3
Formation energies (kcal/mol): Sb2O3 -170.8; Rb 0.0; Rb3Sb -42.5; Rb3SbO3 -275.0.
ΔE = 1×(-42.5) + 1×(-275.0) − 1×(-170.8) − 6×(0.0) ≈ -147 ± 5 kcal/mol

NaBr + AuBr3: no products of lower energy found